# Relaxed crystal structures (calculated, machine-learned potential, ±3 kJ/mol per atom)

### MgCo6O6F6
Space group P1 (No. 1), 19 atoms in the conventional cell
Cell: a = 5.106 Å, b = 5.169 Å, c = 8.422 Å, α = 82.64 °, β = 87.43 °, γ = 80.81 °
Mg ×1 at 0.8906 0.5406 0.7513; neighbours 4 F at 1.90–2.18 Å, 2 O at 1.95–2.06 Å
Co ×1 at 0.0741 0.9422 0.9982; neighbours 3 O at 1.76–1.93 Å, 2 F at 1.94–2.02 Å
Co ×1 at 0.0351 0.9793 0.3301; neighbours 3 O at 1.98–2.04 Å, 3 F at 2.06–2.15 Å
Co ×1 at 0.9932 0.0614 0.6445; neighbours 3 O at 1.76–2.02 Å, 3 F at 1.99–2.21 Å
Co ×1 at 0.5992 0.6228 0.1669; neighbours 3 O at 1.77–1.96 Å, 2 F at 2.01–2.12 Å
Co ×1 at 0.4205 0.3676 0.8764; neighbours 3 O at 1.90–2.13 Å, 2 F at 1.99–2.22 Å
Co ×1 at 0.4372 0.4264 0.4945; neighbours 3 O at 1.78–1.92 Å, 2 F at 2.07–2.26 Å
O ×1 at 0.1428 0.1947 0.8192; neighbours 3 Co at 1.90–1.94 Å, 1 Mg at 2.06 Å
O ×1 at 0.1864 0.1887 0.4841; neighbours 3 Co at 1.76–2.04 Å
O ×1 at 0.6616 0.3262 0.6656; neighbours 3 Co at 1.85–2.13 Å, 1 Mg at 1.95 Å
O ×1 at 0.3305 0.6687 0.0084; neighbours 3 Co at 1.76–2.01 Å
O ×1 at 0.3432 0.6922 0.3422; neighbours 3 Co at 1.78–1.98 Å
O ×1 at 0.8351 0.8371 0.1700; neighbours 3 Co at 1.77–2.00 Å
F ×1 at 0.2248 0.1538 0.1341; neighbours 2 Co at 1.94–2.06 Å
F ×1 at 0.7111 0.2982 0.3216; neighbours 3 Co at 2.01–2.14 Å
F ×1 at 0.7529 0.3853 0.9869; neighbours 2 Co at 1.99–2.12 Å, 1 Mg at 2.17 Å
F ×1 at 0.2296 0.6625 0.6837; neighbours 1 Mg at 1.97 Å, 3 Co at 2.21–2.26 Å
F ×1 at 0.8142 0.8602 0.8445; neighbours 1 Mg at 1.90 Å, 2 Co at 2.02–2.11 Å
F ×1 at 0.8180 0.8196 0.5348; neighbours 2 Co at 1.99–2.15 Å, 1 Mg at 2.18 Å
Volume 217.6 Å³ per formula unit, formation energy -3150 kJ/mol

---

### MgCo6O7F5
Space group P1 (No. 1), 19 atoms in the conventional cell
Cell: a = 4.924 Å, b = 5.544 Å, c = 7.536 Å, α = 82.87 °, β = 86.37 °, γ = 83.02 °
Mg ×1 at 0.0347 0.6505 0.8270; neighbours 3 F at 1.92–1.95 Å, 3 O at 1.99–2.12 Å
Co ×1 at 0.5626 0.5419 0.0382; neighbours 4 O at 1.82–2.08 Å, 1 F at 2.03 Å
Co ×1 at 0.4810 0.1610 0.3326; neighbours 4 O at 1.87–1.90 Å, 2 F at 2.13–2.23 Å
Co ×1 at 0.5669 0.8514 0.6549; neighbours 4 O at 1.90–1.94 Å, 1 F at 2.23 Å
Co ×1 at 0.9820 0.2710 0.6467; neighbours 3 O at 1.84–2.18 Å, 3 F at 1.94–2.15 Å
Co ×1 at 0.9983 0.6640 0.3233; neighbours 3 O at 1.86–1.97 Å, 3 F at 2.06–2.10 Å
Co ×1 at 0.9462 0.0364 0.0158; neighbours 3 O at 1.74–2.00 Å, 3 F at 2.01–2.21 Å
O ×1 at 0.8348 0.9986 0.7712; neighbours 3 Co at 1.87–2.00 Å, 1 Mg at 2.06 Å
O ×1 at 0.8491 0.7010 0.0831; neighbours 3 Co at 1.82–1.97 Å, 1 Mg at 2.12 Å
O ×1 at 0.6866 0.5351 0.7698; neighbours 3 Co at 1.90–2.18 Å, 1 Mg at 1.99 Å
O ×1 at 0.6644 0.2077 0.1090; neighbours 3 Co at 1.74–1.88 Å
O ×1 at 0.7036 0.8691 0.4128; neighbours 3 Co at 1.88–1.90 Å
O ×1 at 0.3082 0.1125 0.5648; neighbours 3 Co at 1.84–1.90 Å
O ×1 at 0.3109 0.4733 0.2462; neighbours 3 Co at 1.86–1.96 Å
F ×1 at 0.8058 0.3609 0.4216; neighbours 3 Co at 1.94–2.23 Å
F ×1 at 0.3120 0.8180 0.9103; neighbours 1 Mg at 1.92 Å, 3 Co at 2.03–2.23 Å
F ×1 at 0.1859 0.9736 0.2274; neighbours 3 Co at 2.01–2.13 Å
F ×1 at 0.1592 0.3079 0.8946; neighbours 1 Mg at 1.94 Å, 2 Co at 2.03–2.15 Å
F ×1 at 0.1528 0.6090 0.5800; neighbours 1 Mg at 1.95 Å, 2 Co at 2.10–2.14 Å
Volume 202.3 Å³ per formula unit, formation energy -3003 kJ/mol

---

### MgCo6O6F6
Space group P1 (No. 1), 19 atoms in the conventional cell
Cell: a = 4.987 Å, b = 5.082 Å, c = 8.525 Å, α = 89.67 °, β = 89.73 °, γ = 82.16 °
Mg ×1 at 0.9977 0.4467 0.8307; neighbours 3 F at 1.92–1.96 Å, 3 O at 2.13–2.16 Å
Co ×1 at 0.9155 0.9256 0.0171; neighbours 3 O at 1.81–1.93 Å, 2 F at 2.03–2.17 Å
Co ×1 at 0.9176 0.9281 0.6430; neighbours 3 O at 1.80–1.94 Å, 2 F at 2.03–2.18 Å
Co ×1 at 0.0906 0.1014 0.3288; neighbours 3 O at 1.77–1.94 Å, 2 F at 2.06 Å
Co ×1 at 0.4664 0.6160 0.8295; neighbours 3 O at 1.89–1.92 Å, 3 F at 2.12–2.42 Å
Co ×1 at 0.5369 0.4708 0.1649; neighbours 3 O at 1.90–1.97 Å, 3 F at 1.95–2.17 Å
Co ×1 at 0.5370 0.4753 0.4959; neighbours 3 O at 1.95–2.00 Å, 3 F at 1.98–2.15 Å
O ×1 at 0.8290 0.1817 0.1616; neighbours 3 Co at 1.81–1.94 Å
O ×1 at 0.8318 0.1816 0.4967; neighbours 3 Co at 1.80–1.95 Å
O ×1 at 0.3366 0.3218 0.3254; neighbours 3 Co at 1.77–1.99 Å
O ×1 at 0.7156 0.6511 0.9972; neighbours 3 Co at 1.83–1.97 Å, 1 Mg at 2.16 Å
O ×1 at 0.7214 0.6532 0.6649; neighbours 3 Co at 1.82–2.00 Å, 1 Mg at 2.15 Å
O ×1 at 0.1262 0.8305 0.8308; neighbours 3 Co at 1.89–1.94 Å, 1 Mg at 2.13 Å
F ×1 at 0.7482 0.1893 0.8306; neighbours 1 Mg at 1.92 Å, 3 Co at 2.17–2.42 Å
F ×1 at 0.2858 0.3655 0.6759; neighbours 1 Mg at 1.95 Å, 2 Co at 2.10–2.12 Å
F ×1 at 0.2860 0.3659 0.9867; neighbours 1 Mg at 1.96 Å, 2 Co at 2.09–2.12 Å
F ×1 at 0.7102 0.6592 0.3256; neighbours 2 Co at 1.95–1.98 Å
F ×1 at 0.2225 0.8115 0.1679; neighbours 3 Co at 2.03–2.17 Å
F ×1 at 0.2250 0.8110 0.4910; neighbours 3 Co at 2.03–2.15 Å
Volume 214.0 Å³ per formula unit, formation energy -3178 kJ/mol


# Relaxed crystal structures (±0.7 kcal/mol per atom)

MgCo6O8F4
Space group P1 (No. 1), 19 atoms in the conventional cell
Cell: a = 4.905 Å, b = 5.723 Å, c = 7.530 Å, α = 78.21 °, β = 80.67 °, γ = 78.53 °
Mg ×1 at 0.4987 0.6949 0.3336
Co ×1 at 0.4863 0.4848 0.9927
Co ×1 at 0.5490 0.1954 0.3488
Co ×1 at 0.5234 0.8534 0.6853
Co ×1 at 0.9738 0.3239 0.6504
Co ×1 at 0.0000 0.6662 0.3338
Co ×1 at 0.9753 0.9794 0.0031
O ×1 at 0.8100 0.4092 0.4340
O ×1 at 0.8258 0.7265 0.1312
O ×1 at 0.6866 0.5331 0.7658
O ×1 at 0.6909 0.2007 0.1050
O ×1 at 0.7053 0.8765 0.4433
O ×1 at 0.3080 0.1346 0.5617
O ×1 at 0.3234 0.4756 0.2328
O ×1 at 0.2952 0.7833 0.9022
F ×1 at 0.7852 0.0300 0.7674
F ×1 at 0.1950 0.9357 0.2403
F ×1 at 0.1384 0.2513 0.8760
F ×1 at 0.2019 0.6240 0.5409
Volume 201.1 Å³ per formula unit, formation energy -669 kcal/mol

---

MgCo6O2F10
Space group P-1 (No. 2), 19 atoms in the conventional cell
Cell: a = 4.814 Å, b = 4.915 Å, c = 9.155 Å, α = 92.15 °, β = 90.97 °, γ = 91.45 °
Mg ×1 at 0.5000 0.5000 0.5000
Co ×2 at 0.0288 0.5433 0.6795
Co ×1 at 0.0000 0.5000 0.0000
Co ×1 at 0.5000 0.0000 0.5000
Co ×2 at 0.4858 0.9903 0.8280
O ×2 at 0.6396 0.2267 0.3484
F ×2 at 0.1632 0.2854 0.5056
F ×2 at 0.1820 0.2909 0.8315
F ×2 at 0.1688 0.2683 0.1576
F ×2 at 0.6709 0.2772 0.6576
F ×2 at 0.6773 0.2116 0.9950
Volume 216.3 Å³ per formula unit, formation energy -960 kcal/mol

---

MgCo6O9F3
Space group P1 (No. 1), 19 atoms in the conventional cell
Cell: a = 5.479 Å, b = 5.704 Å, c = 6.710 Å, α = 71.72 °, β = 75.00 °, γ = 84.02 °
Mg ×1 at 0.0055 0.4867 0.5145
Co ×1 at 0.3204 0.3355 0.1613
Co ×1 at 0.4295 0.2388 0.6661
Co ×1 at 0.6130 0.7060 0.3364
Co ×1 at 0.6439 0.6754 0.8469
Co ×1 at 0.9957 0.9979 0.5035
Co ×1 at 0.0078 0.9854 0.0039
O ×1 at 0.3819 0.4640 0.3792
O ×1 at 0.0780 0.1352 0.6990
O ×1 at 0.7187 0.8166 0.0421
O ×1 at 0.6174 0.5309 0.6234
O ×1 at 0.2584 0.1943 0.9652
O ×1 at 0.9259 0.8446 0.3112
O ×1 at 0.6602 0.9928 0.6441
O ×1 at 0.9891 0.3031 0.3136
O ×1 at 0.6461 0.3690 0.0199
F ×1 at 0.0290 0.6724 0.6981
F ×1 at 0.3503 0.9750 0.3715
F ×1 at 0.2670 0.7012 0.9800
Volume 192.3 Å³ per formula unit, formation energy -635 kcal/mol

---

MgCo6O6F6
Space group P1 (No. 1), 19 atoms in the conventional cell
Cell: a = 4.846 Å, b = 4.852 Å, c = 8.684 Å, α = 88.14 °, β = 87.99 °, γ = 89.37 °
Mg ×1 at 0.0098 0.5235 0.0035
Co ×1 at 0.9428 0.0324 0.0073
Co ×1 at 0.9690 0.0207 0.6665
Co ×1 at 0.0768 0.9751 0.3381
Co ×1 at 0.5553 0.5211 0.8187
Co ×1 at 0.4748 0.4544 0.1843
Co ×1 at 0.4611 0.4554 0.5047
O ×1 at 0.1548 0.2190 0.1650
O ×1 at 0.1792 0.1895 0.5091
O ×1 at 0.3339 0.6851 0.3332
O ×1 at 0.6638 0.3253 0.0078
O ×1 at 0.6753 0.3003 0.6692
O ×1 at 0.8479 0.7979 0.8401
F ×1 at 0.1642 0.2808 0.8427
F ×1 at 0.3242 0.7272 0.6667
F ×1 at 0.3302 0.7337 0.0015
F ×1 at 0.6781 0.2416 0.3405
F ×1 at 0.8440 0.7448 0.1725
F ×1 at 0.8285 0.7862 0.5001
Volume 203.9 Å³ per formula unit, formation energy -749 kcal/mol

---

MgCo6O8F4
Space group P1 (No. 1), 19 atoms in the conventional cell
Cell: a = 4.892 Å, b = 5.515 Å, c = 7.419 Å, α = 82.19 °, β = 84.47 °, γ = 81.98 °
Mg ×1 at 0.0180 0.6519 0.8298
Co ×1 at 0.5387 0.5424 0.0216
Co ×1 at 0.5221 0.1839 0.3388
Co ×1 at 0.4990 0.8337 0.6567
Co ×1 at 0.9644 0.2985 0.6251
Co ×1 at 0.9765 0.6558 0.3169
Co ×1 at 0.9988 0.0262 0.0203
O ×1 at 0.7998 0.3669 0.4207
O ×1 at 0.8318 0.7103 0.0815
O ×1 at 0.6847 0.5333 0.7668
O ×1 at 0.6938 0.2202 0.1027
O ×1 at 0.6940 0.8716 0.4274
O ×1 at 0.3181 0.1265 0.5616
O ×1 at 0.3151 0.4745 0.2357
O ×1 at 0.3124 0.8141 0.8987
F ×1 at 0.8303 0.0003 0.7632
F ×1 at 0.1873 0.9668 0.2419
F ×1 at 0.1608 0.3100 0.8802
F ×1 at 0.1683 0.6274 0.5782
Volume 195.8 Å³ per formula unit, formation energy -673 kcal/mol

---

MgCo6O9F3
Space group P1 (No. 1), 19 atoms in the conventional cell
Cell: a = 4.931 Å, b = 4.933 Å, c = 8.478 Å, α = 88.68 °, β = 89.25 °, γ = 76.29 °
Mg ×1 at 0.5232 0.9552 0.0002
Co ×1 at 0.0033 0.0154 0.9919
Co ×1 at 0.9881 0.0033 0.3299
Co ×1 at 0.9837 0.9894 0.6636
Co ×1 at 0.4016 0.4294 0.1781
Co ×1 at 0.4769 0.4794 0.8218
Co ×1 at 0.5826 0.5917 0.4909
O ×1 at 0.8383 0.8593 0.8395
O ×1 at 0.8069 0.8279 0.4947
O ×1 at 0.2865 0.6983 0.3331
O ×1 at 0.2964 0.6880 0.9938
O ×1 at 0.3088 0.7070 0.6636
O ×1 at 0.7180 0.3235 0.6671
O ×1 at 0.6755 0.2987 0.9989
O ×1 at 0.6942 0.3103 0.3291
O ×1 at 0.1928 0.1598 0.1542
F ×1 at 0.7973 0.8223 0.1605
F ×1 at 0.2525 0.1796 0.8368
F ×1 at 0.1594 0.1616 0.5023
Volume 200.3 Å³ per formula unit, formation energy -609 kcal/mol